Bond lengths by coordination number (computed)

| bond | neighbours | average length, median (Å) | average length, middle 80% (Å) | crystals | example |
| --- | --- | --- | --- | --- | --- |
| Hf–O | 4 | 2.00 | 1.96–2.15 | 6 | Li3HfO3 |
| Ta–O | 4 | 1.91 | 1.84–2.08 | 18 | TaNbO5 |
| W–O | 4 | 1.78 | 1.77–1.88 | 215 | Pr2W3O12 |
| Re–O | 4 | 1.73 | 1.72–1.77 | 112 | ErRe2O8 |
| Os–O | 4 | 1.71 | 1.70–2.07 | 7 | BaOsO2 |
| Ir–O | 4 | 1.92 | 1.91–2.06 | 15 | Ba6MgIrNb2Cl2O12 |
| Pt–O | 4 | 2.00 | 1.97–2.05 | 60 | BaEu2PtO5 |
| Au–O | 4 | 1.99 | 1.98–2.02 | 106 | SrAu2O4 |
| Hg–O | 4 | 2.19 | 2.01–2.28 | 17 | Hg5Br2O4 |